# Li2FeS2 polymorphs (computed, ±3 kJ/mol)

a) P2_1/c, 84.0 Å³ per formula unit, relative energy 34.0 kJ/mol
   Li: 4 S at 2.45–2.47 Å
   Fe: 4 S at 2.39–2.46 Å
   S: 2 Fe at 2.39–2.46 Å, 4 Li at 2.45–2.47 Å

b) P3m1, 81.8 Å³ per formula unit, relative energy 0.0 kJ/mol
   Li: 4 S at 2.33–2.54 Å
   Li: 6 S at 2.58–2.89 Å
   Fe: 4 S at 2.36–2.38 Å
   S: 3 Fe at 2.38 Å, 4 Li at 2.54–2.89 Å
   S: 6 Li at 2.33–2.58 Å, 1 Fe at 2.36 Å

c) P-3m1, 76.3 Å³ per formula unit, relative energy 7.0 kJ/mol
   Li: 4 S at 2.35–2.48 Å
   Fe: 6 S at 2.60 Å
   S: 4 Li at 2.35–2.48 Å, 3 Fe at 2.60 Å

d) P4_2/mcm, 92.4 Å³ per formula unit, relative energy 3.6 kJ/mol
   Li: 4 S at 2.47 Å
   Fe: 4 S at 2.34 Å
   S: 2 Fe at 2.34 Å, 4 Li at 2.47 Å

# Li2FeS2O8 polymorphs (±7 meV/atom)

A) P2_1/c, 150.0 Å³ per formula unit, energy above the lowest 0 meV/atom
   Li: 5 O at 1.89–2.21 Å
   Fe: 6 O at 2.10–2.16 Å
   S: 4 O at 1.46–1.48 Å
   O: 1 S at 1.46–1.48 Å, 1 to 2 Li at 1.89–2.21 Å, 0 to 1 Fe at 2.10–2.16 Å

B) Pbca, 142.9 Å³ per formula unit, energy above the lowest 2 meV/atom
   Li: 5 to 6 O at 1.95–2.38 Å
   Fe: 6 O at 2.06–2.15 Å
   S: 4 O at 1.46–1.49 Å
   O: 1 S at 1.46–1.49 Å, 0 to 1 Fe at 2.06–2.15 Å, 1 to 2 Li at 1.95–2.38 Å

# Li2FeSi2O6 polymorphs

1) P2_1, 119.6 Å³ per formula unit, energy above the lowest 40 meV/atom; a = 5.324 Å, b = 4.657 Å, c = 9.680 Å, β = 94.6 °
   Li: 4 O at 1.87–2.12 Å
   Fe: 4 O at 1.88–2.27 Å
   Si: 4 O at 1.57–1.69 Å
   O: 1 to 2 Si at 1.57–1.69 Å, 0 to 1 Fe at 1.88–2.27 Å, 0 to 3 Li at 1.87–2.12 Å
2) Fdd2, 127.8 Å³ per formula unit, energy above the lowest 52 meV/atom; a = 6.182 Å, b = 20.926 Å, c = 23.706 Å
   Li: 4 O at 1.91–2.14 Å
   Fe: 4 O at 1.94–2.04 Å
   Si: 4 O at 1.58–1.68 Å
   O: 1 to 2 Si at 1.58–1.68 Å, 1 to 2 Li at 1.91–2.14 Å, 0 to 1 Fe at 1.94–2.04 Å
3) Fdd2, 123.6 Å³ per formula unit, energy above the lowest 0 meV/atom; a = 7.245 Å, b = 18.986 Å, c = 7.190 Å
   Li: 4 O at 1.88–2.11 Å
   Fe: 4 O at 1.96–2.02 Å
   Si: 4 O at 1.60–1.66 Å
   O: 1 to 2 Si at 1.60–1.66 Å, 1 to 2 Li at 1.88–2.11 Å, 0 to 1 Fe at 1.96–2.02 Å
4) Pmn2_1, 114.4 Å³ per formula unit, energy above the lowest 57 meV/atom; a = 10.133 Å, b = 7.010 Å, c = 9.662 Å
   Li: 4 to 5 O at 1.84–2.45 Å
   Fe: 6 O at 2.01–2.30 Å
   Si: 4 O at 1.59–1.65 Å
   O: 1 to 2 Si at 1.59–1.65 Å, 0 to 2 Fe at 2.01–2.30 Å, 0 to 2 Li at 1.84–2.45 Å
5) P2_1, 116.9 Å³ per formula unit, energy above the lowest 49 meV/atom; a = 7.058 Å, b = 9.865 Å, c = 10.074 Å, β = 91.4 °
   Li: 3 to 5 O at 1.86–2.48 Å
   Fe: 5 to 6 O at 1.93–2.34 Å
   Si: 4 O at 1.58–1.66 Å
   O: 1 to 2 Si at 1.58–1.66 Å, 0 to 3 Li at 1.86–2.48 Å, 0 to 3 Fe at 1.93–2.34 Å
6) C2/c, 127.1 Å³ per formula unit, energy above the lowest 45 meV/atom; a = 5.775 Å, b = 9.680 Å, c = 9.098 Å, β = 90.7 °
   Li: 3 O at 1.91–1.99 Å
   Fe: 4 O at 1.99–2.03 Å
   Si: 4 O at 1.60–1.65 Å
   O: 1 to 2 Si at 1.60–1.65 Å, 0 to 2 Li at 1.91–1.99 Å, 0 to 1 Fe at 1.99–2.03 Å

# Li2FeSi3O8 polymorphs (±2 kcal/mol)

A) P2_1, 166.6 Å³ per formula unit, energy above the lowest 0.0 kcal/mol; a = 6.437 Å, b = 8.087 Å, c = 6.802 Å, β = 109.8 °
   Li: 5 O at 1.92–2.46 Å
   Fe: 4 O at 1.97–2.03 Å
   Si: 4 O at 1.57–1.66 Å
   O: 1 to 2 Si at 1.57–1.66 Å, 0 to 2 Li at 1.92–2.46 Å, 0 to 1 Fe at 1.97–2.03 Å
B) P1, 169.1 Å³ per formula unit, energy above the lowest 5.4 kcal/mol; a = 5.002 Å, b = 6.107 Å, c = 6.108 Å, α = 75.7 °, β = 72.5 °, γ = 75.2 °
   Li: 4 O at 1.89–2.24 Å
   Fe: 4 O at 1.93–2.05 Å
   Si: 4 O at 1.58–1.67 Å
   O: 1 to 2 Si at 1.58–1.67 Å, 0 to 1 Fe at 1.93–2.05 Å, 0 to 2 Li at 1.89–2.24 Å
C) P1, 177.3 Å³ per formula unit, energy above the lowest 9.0 kcal/mol; a = 6.380 Å, b = 6.576 Å, c = 9.390 Å, α = 108.7 °, β = 98.3 °, γ = 102.4 °
   Li: 3 to 4 O at 1.90–2.40 Å
   Fe: 4 O at 1.95–2.19 Å
   Si: 4 O at 1.58–1.66 Å
   O: 1 to 2 Si at 1.58–1.66 Å, 0 to 2 Li at 1.90–2.40 Å, 0 to 1 Fe at 1.95–2.19 Å

# Li2FeSi4O11 polymorphs (±3 kcal/mol)

a) C2/c, 196.5 Å³ per formula unit, energy above the lowest 11.4 kcal/mol; a = 10.896 Å, b = 9.242 Å, c = 7.962 Å, β = 101.4 °
   Li: 3 to 4 O at 1.93–2.17 Å
   Fe: 6 O at 1.79–2.15 Å
   Si: 4 O at 1.59–1.64 Å
   O: 1 to 2 Si at 1.59–1.64 Å, 0 to 1 Fe at 1.79–2.15 Å, 0 to 2 Li at 1.93–2.17 Å

b) I4, 204.0 Å³ per formula unit, energy above the lowest 0.0 kcal/mol; a = 10.282 Å, c = 7.720 Å
   Li: 4 O at 1.95–2.38 Å
   Fe: 6 O at 1.75–2.34 Å
   Si: 4 O at 1.59–1.63 Å
   O: 0 to 2 Fe at 1.75–2.34 Å, 0 to 4 Li at 1.95–2.38 Å, 0 to 2 Si at 1.59–1.63 Å

# Li2FeSi6O15 polymorphs (±16 kJ/mol)

1) P2_1, 293.1 Å³ per formula unit, relative energy 76.9 kJ/mol
   Li: 3 O at 1.89–2.13 Å
   Fe: 6 O at 1.80–2.22 Å
   Si: 4 O at 1.58–1.66 Å
   O: 1 to 2 Si at 1.58–1.66 Å, 0 to 2 Li at 1.89–2.13 Å, 0 to 1 Fe at 1.80–2.22 Å
2) P2_1/c, 289.6 Å³ per formula unit, relative energy 0.0 kJ/mol
   Li: 4 to 5 O at 1.87–2.35 Å
   Fe: 6 O at 1.84–2.04 Å
   Si: 4 O at 1.57–1.64 Å
   O: 1 to 2 Si at 1.57–1.64 Å, 0 to 1 Fe at 1.84–2.04 Å, 0 to 1 Li at 1.87–2.35 Å
3) Cc, 320.9 Å³ per formula unit, relative energy 118.2 kJ/mol
   Li: 3 O at 1.83–2.22 Å
   Fe: 5 O at 1.78–1.87 Å
   Si: 4 O at 1.59–1.64 Å
   O: 1 to 2 Si at 1.59–1.64 Å, 0 to 1 Fe at 1.78–1.87 Å, 0 to 2 Li at 1.83–2.22 Å
4) P-1, 282.0 Å³ per formula unit, relative energy 90.8 kJ/mol
   Li: 4 O at 2.06–2.14 Å
   Fe: 6 O at 1.80–2.24 Å
   Si: 4 O at 1.59–1.65 Å
   O: 1 to 2 Si at 1.59–1.65 Å, 0 to 1 Fe at 1.80–2.24 Å, 0 to 2 Li at 2.06–2.14 Å